## Polymorphs of UCr2Al20 (computed, ±7 meV/atom)

a) Fd-3m, 366.6 Å³ per formula unit, relative energy 0 meV/atom; a = 14.315 Å; origin choice 2
   U (0.875, 0.875, 0.875): 16 Al at 3.10–3.16 Å
   Al (0.500, 0.750, 0.250): 2 U at 3.10 Å
   Al (0.875, 0.875, 0.238): 2 Cr at 2.54 Å, 10 Al at 2.68–2.81 Å
   Al (0.175, 0.809, 0.309): 8 Al at 2.67–2.89 Å, 1 Cr at 2.77 Å, 1 U at 3.16 Å
   Cr (0.500, 0.250, 0.250): 12 Al at 2.54–2.77 Å

b) Fd-3m, 386.5 Å³ per formula unit, relative energy 224 meV/atom; a = 14.569 Å; origin choice 2
   U (0.375, 0.375, 0.375): 4 Cr at 3.15 Å, 12 Al at 3.15 Å
   Al (0.375, 0.375, 0.738): 12 Al at 2.58–2.91 Å
   Al (0.178, 0.811, 0.811): 9 Al at 2.64–3.00 Å, 2 Cr at 3.08 Å, 1 U at 3.15 Å
   Al (0.000, 0.750, 0.750): 12 Al at 2.58–2.89 Å
   Cr (0.500, 0.750, 0.750): 12 Al at 3.08 Å, 2 U at 3.15 Å